# Crystal structures (calculated, ±3 kJ/mol per atom)

### K2MgFe2O4
Space group P1 (No. 1), 9 atoms in the conventional cell
Cell: a = 3.266 Å, b = 5.684 Å, c = 7.482 Å, α = 79.60 °, β = 78.56 °, γ = 76.56 °
K ×1 at 0.1821 0.2979 0.3801; neighbours 7 O at 2.71–3.39 Å
K ×1 at 0.7416 0.7106 0.6192; neighbours 7 O at 2.71–3.51 Å
Mg ×1 at 0.6886 0.5825 0.0367; neighbours 4 O at 1.91–2.06 Å
Fe ×1 at 0.0353 0.1311 0.8220; neighbours 4 O at 1.94–2.17 Å
Fe ×1 at 0.0145 0.9083 0.1808; neighbours 4 O at 1.86–2.15 Å
O ×1 at 0.1642 0.7454 0.9321; neighbours 2 Mg at 1.95–1.98 Å, 2 Fe at 2.15–2.17 Å, 2 K at 2.71–3.00 Å
O ×1 at 0.5076 0.7169 0.2842; neighbours 2 Fe at 1.94–2.13 Å, 1 Mg at 2.06 Å, 5 K at 2.75–3.39 Å
O ×1 at 0.5717 0.2000 0.6810; neighbours 2 Fe at 1.94 Å, 5 K at 2.71–3.51 Å
O ×1 at 0.8243 0.2338 0.0872; neighbours 2 Fe at 1.86–2.11 Å, 1 Mg at 1.91 Å, 2 K at 2.73–2.79 Å
Volume 131.1 Å³ per formula unit, formation energy -1488 kJ/mol

---

### KMg14FeO16
Space group Pmmm (No. 47), 32 atoms in the conventional cell
Cell: a = 4.316 Å, b = 8.455 Å, c = 8.508 Å
K ×1 at 0.5000 0.5000 0.0000; neighbours 6 O at 2.16–2.35 Å
Mg ×1 at 0.5000 0.0000 0.5000; neighbours 6 O at 2.05–2.16 Å
Mg ×1 at 0.5000 0.5000 0.5000; neighbours 6 O at 1.92–2.18 Å
Mg ×2 at 0.0000 0.7456 0.0000; neighbours 6 O at 2.08–2.18 Å
Mg ×2 at 0.0000 0.7485 0.5000; neighbours 6 O at 2.10–2.16 Å
Mg ×2 at 0.0000 0.0000 0.7472; neighbours 6 O at 2.10–2.16 Å
Mg ×2 at 0.0000 0.5000 0.7477; neighbours 6 O at 2.11–2.17 Å
Mg ×4 at 0.5000 0.7471 0.7448; neighbours 6 O at 2.08–2.19 Å
Fe ×1 at 0.5000 0.0000 0.0000; neighbours 6 O at 1.88–2.16 Å
O ×2 at 0.5000 0.0000 0.7518; neighbours 1 Fe at 2.11 Å, 5 Mg at 2.14–2.16 Å
O ×2 at 0.5000 0.5000 0.7254; neighbours 5 Mg at 1.92–2.17 Å, 1 K at 2.34 Å
O ×4 at 0.0000 0.7517 0.7509; neighbours 6 Mg at 2.10–2.16 Å
O ×1 at 0.0000 0.0000 0.0000; neighbours 4 Mg at 2.15 Å, 2 Fe at 2.16 Å
O ×1 at 0.0000 0.5000 0.0000; neighbours 4 Mg at 2.08–2.15 Å, 2 K at 2.16 Å
O ×1 at 0.0000 0.0000 0.5000; neighbours 6 Mg at 2.10–2.16 Å
O ×1 at 0.0000 0.5000 0.5000; neighbours 6 Mg at 2.10–2.16 Å
O ×2 at 0.5000 0.7782 0.0000; neighbours 1 Fe at 1.88 Å, 4 Mg at 2.18 Å, 1 K at 2.35 Å
O ×2 at 0.5000 0.7574 0.5000; neighbours 6 Mg at 2.05–2.18 Å
Volume 310.5 Å³ per formula unit, formation energy -8730 kJ/mol

---

### K2MgFe4O7
Space group P1 (No. 1), 14 atoms in the conventional cell
Cell: a = 5.166 Å, b = 5.188 Å, c = 8.176 Å, α = 95.49 °, β = 95.26 °, γ = 118.73 °
K ×1 at 0.5825 0.2443 0.1050; neighbours 6 O at 2.66–3.52 Å
K ×1 at 0.1675 0.5153 0.8880; neighbours 5 O at 2.59–3.01 Å
Mg ×1 at 0.0986 0.0911 0.5383; neighbours 6 O at 1.97–2.44 Å
Fe ×1 at 0.9480 0.9440 0.2250; neighbours 4 O at 1.87–2.09 Å
Fe ×1 at 0.7975 0.8162 0.7768; neighbours 4 O at 1.87–2.10 Å
Fe ×1 at 0.7288 0.3819 0.4984; neighbours 6 O at 1.99–2.12 Å
Fe ×1 at 0.3765 0.7157 0.4753; neighbours 6 O at 1.96–2.16 Å
O ×1 at 0.6768 0.6742 0.3522; neighbours 3 Fe at 1.91–2.12 Å, 1 Mg at 2.44 Å, 1 K at 2.69 Å
O ×1 at 0.4598 0.4681 0.6384; neighbours 3 Fe at 1.95–2.09 Å, 1 Mg at 1.97 Å, 1 K at 2.71 Å
O ×1 at 0.9765 0.9604 0.9991; neighbours 2 Fe at 1.87 Å, 5 K at 2.75–3.52 Å
O ×1 at 0.3440 0.0230 0.3680; neighbours 3 Fe at 1.96–2.09 Å, 1 Mg at 2.08 Å, 1 K at 2.66 Å
O ×1 at 0.7505 0.0884 0.6370; neighbours 3 Fe at 1.99–2.16 Å, 1 Mg at 2.03 Å, 1 K at 2.74 Å
O ×1 at 0.0787 0.7412 0.6339; neighbours 3 Fe at 1.99–2.14 Å, 1 Mg at 2.01 Å, 1 K at 2.59 Å
O ×1 at 0.0141 0.3360 0.3646; neighbours 3 Fe at 2.00–2.09 Å, 1 Mg at 2.14 Å, 1 K at 2.76 Å
Volume 188.9 Å³ per formula unit, formation energy -2316 kJ/mol

---

### K4MgFe3P5O20
Space group Cc (No. 9), 132 atoms in the conventional cell
Cell: a = 13.669 Å, b = 13.595 Å, c = 9.489 Å, β = 90.01 °
K ×4 at 0.8857 0.4502 0.9509; neighbours 9 O at 2.73–3.18 Å
K ×4 at 0.1182 0.5491 0.9617; neighbours 9 O at 2.69–3.07 Å
K ×4 at 0.0501 0.1211 0.5434; neighbours 10 O at 2.70–3.51 Å
K ×4 at 0.9532 0.8814 0.5408; neighbours 10 O at 2.69–3.52 Å
Mg ×4 at 0.1163 0.3128 0.7888; neighbours 5 O at 1.96–2.06 Å
Fe ×4 at 0.8809 0.6899 0.7883; neighbours 5 O at 1.91–1.99 Å
Fe ×4 at 0.6892 0.3830 0.7094; neighbours 5 O at 1.89–2.00 Å
Fe ×4 at 0.3114 0.6169 0.7123; neighbours 5 O at 1.91–1.99 Å
P ×4 at 0.7511 0.2498 0.9990; neighbours 4 O at 1.51–1.55 Å
P ×4 at 0.3349 0.4155 0.8681; neighbours 4 O at 1.50–1.55 Å
P ×4 at 0.6627 0.5868 0.8660; neighbours 4 O at 1.51–1.55 Å
P ×4 at 0.0857 0.6649 0.6349; neighbours 4 O at 1.50–1.55 Å
P ×4 at 0.9119 0.3375 0.6323; neighbours 4 O at 1.51–1.54 Å
O ×4 at 0.9340 0.6535 0.9750; neighbours 1 P at 1.53 Å, 1 Fe at 1.98 Å, 3 K at 2.85–3.51 Å
O ×4 at 0.0624 0.3491 0.9815; neighbours 1 P at 1.50 Å, 1 Mg at 2.03 Å, 3 K at 2.79–3.52 Å
O ×4 at 0.7237 0.3371 0.9033; neighbours 1 P at 1.54 Å, 1 Fe at 2.00 Å, 2 K at 2.73–2.78 Å
O ×4 at 0.2845 0.6619 0.9081; neighbours 1 P at 1.54 Å, 1 Fe at 1.99 Å, 2 K at 2.69–2.79 Å
O ×4 at 0.2294 0.3986 0.8299; neighbours 1 P at 1.50 Å, 1 Mg at 1.98 Å, 1 K at 2.84 Å
O ×4 at 0.7703 0.6067 0.8273; neighbours 1 P at 1.54 Å, 1 Fe at 1.92 Å, 1 K at 2.90 Å
O ×4 at 0.8993 0.8264 0.8273; neighbours 1 P at 1.55 Å, 1 Fe at 1.91 Å, 2 K at 2.91–2.99 Å
O ×4 at 0.0974 0.1719 0.8264; neighbours 1 P at 1.51 Å, 1 Mg at 1.97 Å, 2 K at 2.85–2.92 Å
O ×4 at 0.3781 0.5045 0.7875; neighbours 1 P at 1.55 Å, 1 Fe at 1.92 Å, 2 K at 3.04–3.05 Å
O ×4 at 0.6261 0.4950 0.7853; neighbours 1 P at 1.55 Å, 1 Fe at 1.89 Å, 2 K at 3.05–3.09 Å
O ×4 at 0.9981 0.6274 0.7222; neighbours 1 P at 1.54 Å, 1 Fe at 1.92 Å, 2 K at 3.00–3.18 Å
O ×4 at 0.9984 0.3764 0.7139; neighbours 1 P at 1.51 Å, 1 Mg at 1.96 Å, 2 K at 2.90–3.07 Å
O ×4 at 0.1748 0.6017 0.6776; neighbours 1 P at 1.55 Å, 1 Fe at 1.91 Å, 2 K at 2.89–3.00 Å
O ×4 at 0.8229 0.4031 0.6671; neighbours 1 P at 1.54 Å, 1 Fe at 1.89 Å, 2 K at 2.90–2.99 Å
O ×4 at 0.1057 0.7730 0.6733; neighbours 1 P at 1.54 Å, 1 Fe at 1.91 Å, 1 K at 2.85 Å
O ×4 at 0.8882 0.2303 0.6707; neighbours 1 P at 1.54 Å, 1 Fe at 1.91 Å, 1 K at 2.93 Å
O ×4 at 0.8386 0.7182 0.5917; neighbours 1 P at 1.55 Å, 1 Fe at 1.99 Å, 2 K at 2.73–2.76 Å
O ×4 at 0.1643 0.2800 0.5883; neighbours 1 P at 1.51 Å, 1 Mg at 2.06 Å, 2 K at 2.69 Å
O ×4 at 0.3496 0.5625 0.5252; neighbours 1 P at 1.53 Å, 1 Fe at 1.99 Å, 2 K at 2.84 Å
O ×4 at 0.6525 0.4384 0.5226; neighbours 1 P at 1.53 Å, 1 Fe at 1.99 Å, 2 K at 2.84–2.86 Å
Volume 440.8 Å³ per formula unit, formation energy -7886 kJ/mol

---

### KMgFeP2O8
Space group Cc (No. 9), 52 atoms in the conventional cell
Cell: a = 18.461 Å, b = 5.357 Å, c = 9.393 Å, β = 120.43 °
K ×4 at 0.5055 0.7412 0.2551; neighbours 8 O at 2.66–3.25 Å
Mg ×4 at 0.6475 0.3145 0.5616; neighbours 4 O at 1.89–1.91 Å
Fe ×4 at 0.8474 0.8006 0.9326; neighbours 4 O at 1.80–1.89 Å
P ×4 at 0.6357 0.8125 0.7209; neighbours 4 O at 1.52–1.57 Å
P ×4 at 0.8596 0.2996 0.7744; neighbours 4 O at 1.49–1.55 Å
O ×4 at 0.7343 0.7997 0.8263; neighbours 1 P at 1.57 Å, 1 Fe at 1.80 Å
O ×4 at 0.7663 0.2946 0.6786; neighbours 1 P at 1.49 Å, 1 Mg at 1.89 Å
O ×4 at 0.6009 0.2673 0.3297; neighbours 1 P at 1.52 Å, 1 Mg at 1.91 Å, 2 K at 2.97–3.21 Å
O ×4 at 0.8971 0.7539 0.1628; neighbours 1 P at 1.55 Å, 1 Fe at 1.89 Å, 2 K at 3.13–3.25 Å
O ×4 at 0.8951 0.1022 0.9142; neighbours 1 P at 1.55 Å, 1 Fe at 1.89 Å, 1 K at 2.89 Å
O ×4 at 0.6072 0.6376 0.5750; neighbours 1 P at 1.52 Å, 1 Mg at 1.91 Å, 1 K at 2.67 Å
O ×4 at 0.8937 0.4434 0.3561; neighbours 1 P at 1.55 Å, 1 Fe at 1.89 Å, 1 K at 2.88 Å
O ×4 at 0.6098 0.9211 0.1627; neighbours 1 P at 1.52 Å, 1 Mg at 1.91 Å, 1 K at 2.66 Å
Volume 200.2 Å³ per formula unit, formation energy -3202 kJ/mol

---

### KMgFeS2O8
Space group P1 (No. 1), 13 atoms in the conventional cell
Cell: a = 5.276 Å, b = 5.302 Å, c = 6.762 Å, α = 80.42 °, β = 80.42 °, γ = 68.85 °
K ×1 at 0.7654 0.7653 0.6470; neighbours 9 O at 2.55–3.01 Å
Mg ×1 at 0.2825 0.2835 0.2845; neighbours 5 O at 1.95–2.20 Å
Fe ×1 at 0.0234 0.0197 0.9393; neighbours 4 O at 2.08–2.22 Å
S ×1 at 0.6662 0.6683 0.2128; neighbours 4 O at 1.45–1.48 Å
S ×1 at 0.3781 0.3764 0.7762; neighbours 4 O at 1.46–1.51 Å
O ×1 at 0.2744 0.6736 0.7667; neighbours 1 S at 1.46 Å, 1 Fe at 2.22 Å, 2 K at 2.77 Å
O ×1 at 0.5030 0.5119 0.1774; neighbours 1 S at 1.46 Å, 1 Mg at 1.95 Å
O ×1 at 0.8881 0.4910 0.3327; neighbours 1 S at 1.48 Å, 1 Mg at 1.97 Å, 1 K at 2.63 Å
O ×1 at 0.6766 0.2735 0.7676; neighbours 1 S at 1.46 Å, 1 Fe at 2.22 Å, 2 K at 2.78–2.80 Å
O ×1 at 0.2547 0.2546 0.9688; neighbours 1 S at 1.51 Å, 1 Fe at 2.08 Å, 1 Mg at 2.20 Å
O ×1 at 0.7790 0.7768 0.0212; neighbours 1 S at 1.45 Å, 1 Fe at 2.09 Å, 1 K at 2.55 Å
O ×1 at 0.2940 0.2917 0.6071; neighbours 1 S at 1.48 Å, 1 Mg at 2.20 Å, 2 K at 3.00 Å
O ×1 at 0.4923 0.8916 0.3320; neighbours 1 S at 1.48 Å, 1 Mg at 1.97 Å, 1 K at 2.63 Å
Volume 172.8 Å³ per formula unit, formation energy -2254 kJ/mol